## Mixtures of solids and their lowest-energy products at 0 K (calculated, machine-learned potential)

2 PmCl3 + 3 Ba → 2 Pm + 3 BaCl2   -157 ± 5 kcal/mol
Lu2S3 + Ir: no products of lower energy found
PdF2 + Ca → Pd + CaF2   -208 ± 1.8 kcal/mol
RuBr3 + NiBr2: no products of lower energy found
3 Tm2O3 + 5 Ga2O3 → 2 Tm3Ga5O12   -67 ± 15 kcal/mol
H2S + CuS: no products of lower energy found
HoF3 + AsF5: no products of lower energy found
YBr3 + NiBr2: no products of lower energy found